# Crystal structures (computed, ±1.2 kcal/mol per atom)

### Ca11C2N10
Space group P4_2/mnm (No. 136), 46 atoms in the conventional cell
Cell: a = 14.451 Å, c = 3.599 Å
Ca ×8; neighbours 4 N at 2.37–2.82 Å
Ca ×4; neighbours 6 N at 2.40–2.90 Å
Ca ×8; neighbours 5 N at 2.30–2.61 Å
Ca ×2; neighbours 6 N at 2.54–2.56 Å
C ×4; neighbours 2 N at 1.23 Å
N ×4; neighbours 1 C at 1.24 Å, 5 Ca at 2.54–2.61 Å
N ×4; neighbours 1 C at 1.23 Å, 4 Ca at 2.56–2.82 Å
N ×8; neighbours 6 Ca at 2.37–2.90 Å
N ×4; neighbours 6 Ca at 2.30–2.56 Å
Volume 375.8 Å³ per formula unit, formation energy -468 kcal/mol

### HoRh2B2C
Space group I4/mmm (No. 139), 12 atoms in the conventional cell
Cell: a = 3.751 Å, c = 10.278 Å
Ho ×2; neighbours 4 C at 2.65 Å, 8 B at 3.04 Å, 8 Rh at 3.18 Å, 4 Ho at 3.75 Å
B ×4; neighbours 1 C at 1.49 Å, 4 Rh at 2.16 Å, 4 Ho at 3.04 Å
Rh ×4; neighbours 4 B at 2.16 Å, 4 Rh at 2.65 Å, 4 Ho at 3.18 Å
C ×2; neighbours 2 B at 1.49 Å, 4 Ho at 2.65 Å
Volume 72.3 Å³ per formula unit, formation energy -83 kcal/mol

### Mg6CrCo
Space group Amm2 (No. 38), 16 atoms in the conventional cell
Cell: a = 4.819 Å, b = 6.048 Å, c = 10.524 Å
Mg ×4; neighbours 8 Mg at 3.00–3.03 Å, 2 Co at 3.03 Å, 2 Cr at 3.03 Å
Mg ×4; neighbours 8 Mg at 2.88–3.19 Å, 2 Co at 2.95 Å, 2 Cr at 2.98 Å
Mg ×2; neighbours 10 Mg at 2.88–3.19 Å, 2 Co at 2.90 Å
Mg ×2; neighbours 2 Cr at 2.94 Å, 10 Mg at 2.95–3.12 Å
Cr ×2; neighbours 10 Mg at 2.94–3.04 Å, 2 Co at 3.02 Å
Co ×2; neighbours 10 Mg at 2.90–3.04 Å, 2 Cr at 3.02 Å
Volume 153.3 Å³ per formula unit, formation energy 43 kcal/mol

### Co3P2O8
Space group P2_1/c (No. 14), 26 atoms in the conventional cell
Cell: a = 5.057 Å, b = 8.310 Å, c = 8.775 Å, β = 121.11 °
Co ×4; neighbours 5 O at 1.98–2.21 Å
Co ×2; neighbours 6 O at 2.05–2.16 Å
P ×4; neighbours 4 O at 1.53–1.55 Å
O ×4; neighbours 1 P at 1.54 Å, 2 Co at 1.98–2.01 Å
O ×4; neighbours 1 P at 1.53 Å, 2 Co at 2.05–2.21 Å
O ×4; neighbours 1 P at 1.53 Å, 2 Co at 1.98–2.13 Å
O ×4; neighbours 1 P at 1.55 Å, 2 Co at 2.02–2.16 Å
Volume 157.9 Å³ per formula unit, formation energy -618 kcal/mol

### CdCu4MnSn2Se8
Space group C2 (No. 5), 32 atoms in the conventional cell
Cell: a = 12.738 Å, b = 5.789 Å, c = 11.574 Å, β = 117.03 °
Mn ×2; neighbours 4 Se at 2.55 Å
Cd ×2; neighbours 4 Se at 2.63 Å
Cu ×4; neighbours 4 Se at 2.42 Å
Cu ×4; neighbours 4 Se at 2.42 Å
Sn ×4; neighbours 4 Se at 2.54 Å
Se ×4; neighbours 2 Cu at 2.42 Å, 1 Sn at 2.54 Å, 1 Cd at 2.63 Å
Se ×4; neighbours 2 Cu at 2.42 Å, 1 Sn at 2.54 Å, 1 Mn at 2.55 Å
Se ×4; neighbours 2 Cu at 2.42 Å, 1 Sn at 2.54 Å, 1 Mn at 2.55 Å
Se ×4; neighbours 2 Cu at 2.42 Å, 1 Sn at 2.54 Å, 1 Cd at 2.63 Å
Volume 380.1 Å³ per formula unit, formation energy -194 kcal/mol

### FeCo2In
Space group Fm-3m (No. 225), 16 atoms in the conventional cell
Cell: a = 5.936 Å
In ×4; neighbours 8 Co at 2.57 Å, 6 Fe at 2.97 Å
Fe ×4; neighbours 8 Co at 2.57 Å, 6 In at 2.97 Å
Co ×8; neighbours 4 Fe at 2.57 Å, 4 In at 2.57 Å, 6 Co at 2.97 Å
Volume 52.3 Å³ per formula unit, formation energy -1 kcal/mol

### Dy2SiO5
Space group C2/c (No. 15), 64 atoms in the conventional cell
Cell: a = 14.405 Å, b = 6.731 Å, c = 10.430 Å, β = 122.21 °
Dy ×8; neighbours 7 O at 2.21–3.07 Å
Dy ×8; neighbours 7 O at 2.22–2.61 Å
Si ×8; neighbours 4 O at 1.61–1.64 Å
O ×8; neighbours 1 Si at 1.63 Å, 2 Dy at 2.28 Å
O ×8; neighbours 1 Si at 1.63 Å, 3 Dy at 2.31–3.07 Å
O ×8; neighbours 1 Si at 1.61 Å, 2 Dy at 2.28–2.32 Å
O ×8; neighbours 1 Si at 1.64 Å, 3 Dy at 2.29–2.61 Å
O ×8; neighbours 4 Dy at 2.21–2.37 Å
Volume 106.9 Å³ per formula unit, formation energy -687 kcal/mol

### Sb17S27
Space group P1 (No. 1), 44 atoms in the conventional cell
Cell: a = 8.759 Å, b = 8.820 Å, c = 15.039 Å, α = 95.43 °, β = 101.58 °, γ = 97.72 °
Sb ×1; neighbours 4 S at 2.44–2.88 Å
Sb ×1; neighbours 4 S at 2.47–2.84 Å
Sb ×1; neighbours 3 S at 2.47–2.51 Å
Sb ×1; neighbours 4 S at 2.55–2.89 Å
Sb ×1; neighbours 6 S at 2.58–2.82 Å
Sb ×1; neighbours 4 S at 2.31–2.43 Å
Sb ×1; neighbours 3 S at 2.45–2.49 Å
Sb ×1; neighbours 3 S at 2.44–2.58 Å
Sb ×1; neighbours 4 S at 2.45–2.77 Å
Sb ×1; neighbours 4 S at 2.50–2.81 Å
Sb ×1; neighbours 4 S at 2.46–2.81 Å
Sb ×1; neighbours 3 S at 2.47–2.54 Å
Sb ×1; neighbours 3 S at 2.45–2.53 Å
Sb ×1; neighbours 3 S at 2.47–2.59 Å
Sb ×1; neighbours 5 S at 2.44–2.90 Å
Sb ×1; neighbours 3 S at 2.48–2.56 Å
Sb ×1; neighbours 3 S at 2.42–2.56 Å
S ×1; neighbours 2 Sb at 2.45–2.47 Å
S ×1; neighbours 2 Sb at 2.31–2.73 Å
S ×1; neighbours 3 Sb at 2.47–2.81 Å
S ×1; neighbours 2 Sb at 2.49–2.58 Å
S ×1; neighbours 3 Sb at 2.59–2.64 Å
S ×1; neighbours 3 Sb at 2.50–2.73 Å
S ×1; neighbours 2 Sb at 2.41–2.55 Å
S ×1; neighbours 2 Sb at 2.44 Å
S ×1; neighbours 2 Sb at 2.47–2.58 Å
S ×1; neighbours 2 Sb at 2.48–2.66 Å
S ×1; neighbours 3 Sb at 2.31–2.89 Å
S ×1; neighbours 2 Sb at 2.46–2.50 Å
S ×1; neighbours 3 Sb at 2.45–2.90 Å
S ×1; neighbours 3 Sb at 2.46–2.84 Å
S ×1; neighbours 3 Sb at 2.54–2.82 Å
S ×1; neighbours 2 Sb at 2.51–2.58 Å
S ×1; neighbours 2 Sb at 2.59 Å
S ×1; neighbours 3 Sb at 2.56–2.77 Å
S ×1; neighbours 2 Sb at 2.45–2.52 Å
S ×1; neighbours 2 Sb at 2.44–2.47 Å
S ×1; neighbours 2 Sb at 2.51–2.53 Å
S ×1; neighbours 2 Sb at 2.47–2.62 Å
S ×1; neighbours 2 Sb at 2.43–2.49 Å
S ×1; neighbours 2 Sb at 2.42–2.64 Å
S ×1; neighbours 3 Sb at 2.47–2.88 Å
S ×1; neighbours 2 Sb at 2.50 Å
S ×1; neighbours 2 Sb at 2.51–2.62 Å
Volume 1118.9 Å³ per formula unit, formation energy -223 kcal/mol